Polymorphs of Li2FeP2O8 (computed, machine-learned potential, ±7 meV/atom)

A) P2_1, 134.3 Å³ per formula unit, relative energy 44 meV/atom
   Li: 4 to 5 O at 1.91–2.42 Å
   Fe: 6 O at 1.91–2.11 Å
   P: 4 O at 1.50–1.59 Å
   O: 1 P at 1.50–1.59 Å, 0 to 1 Fe at 1.91–2.11 Å, 0 to 2 Li at 1.91–2.42 Å
B) P2_1/c, 168.9 Å³ per formula unit, relative energy 96 meV/atom
   Li: 4 O at 1.82–2.09 Å
   Fe: 4 O at 1.83–1.94 Å
   P: 4 O at 1.48–1.58 Å
   O: 1 P at 1.48–1.58 Å, 0 to 2 Li at 1.82–2.09 Å, 0 to 1 Fe at 1.83–1.94 Å
C) P2_1/c, 140.9 Å³ per formula unit, relative energy 29 meV/atom
   Li: 5 O at 1.80–2.18 Å
   Fe: 6 O at 1.82–2.17 Å
   P: 4 O at 1.48–1.58 Å
   O: 1 P at 1.48–1.58 Å, 0 to 1 Fe at 1.82–2.17 Å, 1 to 2 Li at 1.80–2.18 Å
D) P2_1, 142.4 Å³ per formula unit, relative energy 37 meV/atom
   Li: 4 to 5 O at 1.84–2.29 Å
   Fe: 6 O at 1.93–2.09 Å
   P: 4 O at 1.49–1.57 Å
   O: 1 P at 1.49–1.57 Å, 0 to 1 Fe at 1.93–2.09 Å, 0 to 2 Li at 1.84–2.29 Å
E) P-1, 132.4 Å³ per formula unit, relative energy 38 meV/atom
   Li: 6 O at 1.97–2.28 Å
   Fe: 6 O at 1.89–2.09 Å
   P: 4 O at 1.48–1.60 Å
   O: 1 P at 1.48–1.60 Å, 1 to 2 Li at 1.97–2.28 Å, 0 to 1 Fe at 1.89–2.09 Å
F) Pca2_1, 131.0 Å³ per formula unit, relative energy 0 meV/atom
   Li: 4 to 6 O at 1.87–2.32 Å
   Fe: 6 O at 1.82–2.08 Å
   P: 4 O at 1.48–1.62 Å
   O: 1 P at 1.48–1.62 Å, 0 to 1 Fe at 1.82–2.08 Å, 0 to 2 Li at 1.87–2.32 Å
G) P1, 131.0 Å³ per formula unit, relative energy 31 meV/atom
   Li: 4 to 6 O at 1.91–2.24 Å
   Fe: 6 O at 1.93–2.11 Å
   P: 4 O at 1.50–1.57 Å
   O: 1 P at 1.50–1.57 Å, 0 to 1 Fe at 1.93–2.11 Å, 0 to 2 Li at 1.91–2.24 Å
H) Cc, 134.2 Å³ per formula unit, relative energy 29 meV/atom
   Li: 4 O at 1.89–2.08 Å
   Fe: 6 O at 1.79–2.42 Å
   P: 4 O at 1.49–1.58 Å
   O: 1 P at 1.49–1.58 Å, 0 to 2 Li at 1.89–2.08 Å, 0 to 1 Fe at 1.79–2.42 Å